## Crystal structures (calculated, machine-learned potential, ±0.05 eV/atom)

Co2CrFe3P6O24
Space group R3 (No. 146), 108 atoms in the conventional cell
Cell: a = 8.468 Å, c = 20.214 Å
Cr ×3 at 0.0000 0.0000 0.1429; neighbours 6 O at 1.82–1.94 Å
Fe ×3 at 0.0000 0.0000 0.6445; neighbours 6 O at 1.91–2.09 Å
Fe ×3 at 0.0000 0.0000 0.8564; neighbours 6 O at 1.89–2.04 Å
Fe ×3 at 0.0000 0.0000 0.3558; neighbours 6 O at 1.89–2.05 Å
Co ×3 at 0.0000 0.0000 0.9996; neighbours 6 O at 2.13 Å
Co ×3 at 0.0000 0.0000 0.4990; neighbours 6 O at 2.06 Å
P ×9 at 0.6690 0.6281 0.5828; neighbours 4 O at 1.50–1.55 Å
P ×9 at 0.0361 0.6648 0.4181; neighbours 4 O at 1.50–1.56 Å
O ×9 at 0.7960 0.8137 0.3109; neighbours 1 P at 1.50 Å, 1 Fe at 1.89 Å
O ×9 at 0.5013 0.6500 0.5914; neighbours 1 P at 1.53 Å, 1 Fe at 2.04 Å, 1 Co at 2.13 Å
O ×9 at 0.9915 0.1827 0.1876; neighbours 1 P at 1.55 Å, 1 Cr at 1.82 Å
O ×9 at 0.8391 0.8165 0.5708; neighbours 1 P at 1.54 Å, 1 Co at 2.06 Å, 1 Fe at 2.09 Å
O ×9 at 0.1295 0.6536 0.4794; neighbours 1 P at 1.50 Å, 1 Fe at 1.89 Å
O ×9 at 0.8398 0.4974 0.4110; neighbours 1 P at 1.56 Å, 1 Cr at 1.94 Å, 1 Co at 2.13 Å
O ×9 at 0.0148 0.8347 0.4266; neighbours 1 P at 1.55 Å, 1 Fe at 2.05 Å, 1 Co at 2.07 Å
O ×9 at 0.0024 0.8018 0.6887; neighbours 1 P at 1.51 Å, 1 Fe at 1.91 Å
Volume 418.4 Å³ per formula unit, formation energy -2.131 eV/atom

Sc2PdAu
Space group Fm-3m (No. 225), 16 atoms in the conventional cell
Cell: a = 6.637 Å
Sc ×8 at 0.2500 0.7500 0.2500; neighbours 4 Pd at 2.87 Å, 4 Au at 2.87 Å, 6 Sc at 3.32 Å
Pd ×4 at 0.5000 0.5000 0.5000; neighbours 8 Sc at 2.87 Å, 6 Au at 3.32 Å
Au ×4 at 0.0000 0.0000 0.0000; neighbours 8 Sc at 2.87 Å, 6 Pd at 3.32 Å
Volume 73.1 Å³ per formula unit, formation energy -0.851 eV/atom

Nb2Pt
Space group P4_2/mnm (No. 136), 30 atoms in the conventional cell
Cell: a = 9.899 Å, c = 5.113 Å
Nb ×4 at 0.6069 0.3931 0.5000; neighbours 9 Nb at 2.73–3.26 Å, 6 Pt at 2.96–3.02 Å
Nb ×8 at 0.8736 0.4631 0.5000; neighbours 10 Nb at 2.61–3.15 Å, 4 Pt at 2.75–2.79 Å
Nb ×8 at 0.8209 0.1791 0.2478; neighbours 9 Nb at 2.53–3.26 Å, 5 Pt at 2.82–2.88 Å
Pt ×2 at 0.0000 0.0000 0.5000; neighbours 4 Pt at 2.69 Å, 8 Nb at 2.82–2.96 Å
Pt ×8 at 0.9328 0.7363 0.5000; neighbours 2 Pt at 2.69–2.75 Å, 10 Nb at 2.75–3.02 Å
Volume 50.1 Å³ per formula unit, formation energy -0.505 eV/atom

Mg3Si4
Space group P1 (No. 1), 28 atoms in the conventional cell
Cell: a = 6.789 Å, b = 7.507 Å, c = 11.426 Å, α = 70.94 °, β = 83.74 °, γ = 72.15 °
Mg ×1 at 0.3503 0.6266 0.4488; neighbours 7 Si at 2.77–3.02 Å, 2 Mg at 3.36–3.52 Å
Mg ×1 at 0.5512 0.0510 0.3764; neighbours 7 Si at 2.72–3.02 Å, 3 Mg at 3.24–3.48 Å
Mg ×1 at 0.2894 0.0358 0.8747; neighbours 5 Si at 2.65–2.80 Å, 4 Mg at 3.05–3.33 Å
Mg ×1 at 0.0571 0.7188 0.0671; neighbours 6 Si at 2.74–3.05 Å, 5 Mg at 3.24–3.43 Å
Mg ×1 at 0.7060 0.7768 0.7996; neighbours 7 Si at 2.80–3.10 Å, 4 Mg at 3.12–3.34 Å
Mg ×1 at 0.5664 0.4002 0.7763; neighbours 5 Si at 2.60–2.83 Å, 4 Mg at 3.21–3.37 Å
Mg ×1 at 0.0683 0.0989 0.3400; neighbours 6 Si at 2.67–2.94 Å, 3 Mg at 3.09–3.36 Å
Mg ×1 at 0.8716 0.6322 0.3546; neighbours 6 Si at 2.73–3.10 Å, 4 Mg at 3.30–3.52 Å
Mg ×1 at 0.7999 0.2091 0.5565; neighbours 5 Si at 2.70–2.91 Å, 4 Mg at 3.09–3.48 Å
Mg ×1 at 0.0281 0.4363 0.7173; neighbours 5 Si at 2.74–2.91 Å, 3 Mg at 3.05–3.21 Å
Mg ×1 at 0.5671 0.6708 0.0825; neighbours 7 Si at 2.74–3.12 Å, 5 Mg at 3.18–3.46 Å
Mg ×1 at 0.3789 0.2982 0.0685; neighbours 8 Si at 2.67–2.96 Å, 3 Mg at 3.24–3.46 Å
Si ×1 at 0.6585 0.0191 0.9481; neighbours 2 Si at 2.34–2.39 Å, 6 Mg at 2.68–3.05 Å
Si ×1 at 0.7797 0.2752 0.1420; neighbours 4 Si at 2.38–2.44 Å, 3 Mg at 2.76–2.87 Å
Si ×1 at 0.1762 0.2881 0.4830; neighbours 3 Si at 2.38–2.46 Å, 5 Mg at 2.76–3.02 Å
Si ×1 at 0.9711 0.8101 0.5423; neighbours 2 Si at 2.43–2.49 Å, 5 Mg at 2.78–3.10 Å
Si ×1 at 0.1148 0.8251 0.7291; neighbours 4 Si at 2.35–2.49 Å, 1 Mg at 2.90 Å
Si ×1 at 0.3572 0.6429 0.8947; neighbours 1 Si at 2.40 Å, 6 Mg at 2.60–2.83 Å
Si ×1 at 0.6591 0.3903 0.3159; neighbours 2 Si at 2.39–2.48 Å, 6 Mg at 2.72–2.94 Å
Si ×1 at 0.3894 0.9087 0.2265; neighbours 2 Si at 2.39–2.43 Å, 5 Mg at 2.67–2.88 Å
Si ×1 at 0.4059 0.2451 0.6401; neighbours 2 Si at 2.38 Å, 5 Mg at 2.70–2.92 Å
Si ×1 at 0.3712 0.9575 0.6097; neighbours 4 Si at 2.35–2.46 Å, 2 Mg at 2.77–3.00 Å
Si ×1 at 0.7240 0.9639 0.1605; neighbours 3 Si at 2.39–2.43 Å, 5 Mg at 2.73–3.11 Å
Si ×1 at 0.9695 0.4460 0.9715; neighbours 2 Si at 2.44–2.54 Å, 5 Mg at 2.84–3.12 Å
Si ×1 at 0.6642 0.6983 0.5735; neighbours 2 Si at 2.43 Å, 6 Mg at 2.81–2.95 Å
Si ×1 at 0.9127 0.0919 0.7998; neighbours 2 Si at 2.34–2.38 Å, 5 Mg at 2.65–3.10 Å
Si ×1 at 0.2902 0.4420 0.2789; neighbours 2 Si at 2.40–2.48 Å, 5 Mg at 2.85–2.94 Å
Si ×1 at 0.1050 0.0815 0.0883; neighbours 3 Si at 2.38–2.54 Å, 4 Mg at 2.69–2.93 Å
Volume 131.0 Å³ per formula unit, formation energy 0.093 eV/atom

Sn15Os3O14
Space group Cm (No. 8), 64 atoms in the conventional cell
Cell: a = 12.388 Å, b = 7.064 Å, c = 12.913 Å, β = 108.57 °
Sn ×4 at 0.0903 0.2371 0.9111; neighbours 2 O at 2.11–2.31 Å, 2 Os at 2.59 Å
Sn ×4 at 0.1643 0.2593 0.6528; neighbours 4 O at 2.04–2.30 Å, 1 Os at 2.55 Å
Sn ×2 at 0.9849 0.0000 0.3812; neighbours 3 O at 2.06–2.08 Å
Sn ×4 at 0.8318 0.2602 0.1624; neighbours 2 O at 2.14–2.35 Å, 2 Os at 2.60–2.63 Å
Sn ×2 at 0.3493 0.5000 0.9190; neighbours 4 O at 2.11–2.29 Å, 1 Os at 2.60 Å
Sn ×2 at 0.0577 0.5000 0.1277; neighbours 3 O at 2.08–2.14 Å, 1 Os at 2.55 Å
Sn ×2 at 0.9045 0.0000 0.6586; neighbours 4 O at 2.06–2.30 Å, 1 Os at 2.55 Å
Sn ×4 at 0.7531 0.2424 0.4257; neighbours 4 O at 2.05–2.26 Å, 1 Os at 2.58 Å
Sn ×2 at 0.0132 0.5000 0.4207; neighbours 4 O at 2.06–2.24 Å, 1 Os at 2.56 Å
Sn ×2 at 0.5973 0.5000 0.1779; neighbours 3 O at 2.05–2.07 Å, 1 Os at 2.55 Å
Sn ×2 at 0.3209 0.0000 0.8887; neighbours 3 O at 2.02–2.06 Å, 1 Os at 2.52 Å
Os ×2 at 0.7114 0.0000 0.0348; neighbours 6 Sn at 2.55–2.60 Å
Os ×2 at 0.1158 0.0000 0.7679; neighbours 6 Sn at 2.52–2.59 Å
Os ×2 at 0.8023 0.5000 0.3064; neighbours 6 Sn at 2.55–2.63 Å
O ×2 at 0.2754 0.5000 0.7474; neighbours 4 Sn at 2.11–2.28 Å
O ×4 at 0.0106 0.7527 0.1848; neighbours 3 Sn at 2.07–2.14 Å
O ×4 at 0.7987 0.2237 0.5928; neighbours 3 Sn at 2.05 Å
O ×2 at 0.1561 0.5000 0.3692; neighbours 3 Sn at 2.08 Å
O ×2 at 0.0769 0.5000 0.5888; neighbours 3 Sn at 2.04–2.06 Å
O ×2 at 0.8766 0.5000 0.0570; neighbours 4 Sn at 2.06–2.35 Å
O ×2 at 0.8770 0.0000 0.4740; neighbours 4 Sn at 2.06–2.30 Å
O ×2 at 0.5413 0.5000 0.0104; neighbours 4 Sn at 2.05–2.31 Å
O ×4 at 0.0910 0.2136 0.4670; neighbours 4 Sn at 2.08–2.30 Å
O ×4 at 0.4144 0.7671 0.8852; neighbours 3 Sn at 2.02–2.15 Å
Volume 535.6 Å³ per formula unit, formation energy -1.341 eV/atom

Na2Ba2O3
Space group P2_1/c (No. 14), 14 atoms in the conventional cell
Cell: a = 8.388 Å, b = 5.546 Å, c = 5.712 Å, β = 105.85 °
Ba ×4 at 0.3335 0.5308 0.6921; neighbours 6 O at 2.69–3.02 Å
Na ×4 at 0.0724 0.3611 0.1843; neighbours 3 O at 2.19–2.31 Å
O ×2 at 0.0000 0.5000 0.5000; neighbours 4 Na at 2.19–2.27 Å, 2 Ba at 2.72 Å
O ×4 at 0.3332 0.0212 0.6655; neighbours 1 Na at 2.31 Å, 5 Ba at 2.69–3.02 Å
Volume 127.8 Å³ per formula unit, formation energy -2.155 eV/atom

* * *

## Polymorphs of Co2CrO6 (±7 meV/atom)

1) C2/m, 90.4 Å³ per formula unit, relative energy 5 meV/atom
   Cr: 6 O at 1.89–1.91 Å
   Co: 6 O at 1.86–1.91 Å
   O: 2 Co at 1.87 Å, 1 Cr at 1.91 Å
   O: 2 Cr at 1.89 Å, 1 Co at 1.91 Å
   O: 3 Co at 1.86 Å

2) Cmc2_1, 88.2 Å³ per formula unit, relative energy 0 meV/atom
   Cr: 6 O at 1.74–2.02 Å
   Co: 6 O at 1.85–1.91 Å
   O: 2 Co at 1.85 Å, 1 Cr at 2.02 Å
   O: 1 Cr at 1.75 Å, 2 Co at 1.91 Å
   O: 2 Co at 1.86 Å, 1 Cr at 2.02 Å
   O: 1 Cr at 1.74 Å, 2 Co at 1.91 Å

* * *

## Polymorphs of Li2CoCr3O8 (±9 kJ/mol)

a) R3m, 136.0 Å³ per formula unit, energy above the lowest 58.8 kJ/mol
   Li: 4 to 6 O at 1.94–2.08 Å
   Cr: 6 O at 1.86–1.99 Å
   Co: 4 O at 1.93–1.95 Å
   O: 0 to 2 Li at 1.94–2.08 Å, 2 to 3 Cr at 1.86–1.99 Å, 0 to 1 Co at 1.93–1.95 Å
b) C2/m, 133.8 Å³ per formula unit, energy above the lowest 86.4 kJ/mol
   Li: 6 O at 2.12 Å
   Cr: 6 O at 1.90–1.96 Å
   Co: 6 O at 1.90 Å
   O: 0 to 1 Co at 1.90 Å, 2 to 3 Cr at 1.90–1.96 Å, 1 to 2 Li at 2.12 Å
c) R32, 132.3 Å³ per formula unit, energy above the lowest 0.0 kJ/mol
   Li: 4 O at 1.91–1.94 Å
   Cr: 6 O at 1.87–1.98 Å
   Co: 6 O at 1.91 Å
   O: 2 to 3 Cr at 1.87–1.98 Å, 0 to 1 Co at 1.91 Å, 1 Li at 1.91–1.94 Å

* * *

## Polymorphs of Li2Co2CrO6 (±7 kJ/mol)

1) Cmc2_1, 97.2 Å³ per formula unit, relative energy 0.0 kJ/mol
   Li: 6 O at 2.07–2.15 Å
   Cr: 6 O at 1.88–1.95 Å
   Co: 6 O at 1.88–1.91 Å
   O: 2 Co at 1.88–1.91 Å, 1 Cr at 1.88–1.95 Å, 2 Li at 2.07–2.15 Å

2) C2/m, 97.5 Å³ per formula unit, relative energy 5.7 kJ/mol
   Li: 6 O at 2.04–2.18 Å
   Cr: 6 O at 1.88–1.93 Å
   Co: 6 O at 1.88–1.92 Å
   O: 1 Cr at 1.88–1.93 Å, 2 Co at 1.88–1.92 Å, 2 Li at 2.04–2.18 Å

3) Cmce, 100.3 Å³ per formula unit, relative energy 31.8 kJ/mol
   Li: 4 O at 1.96–2.00 Å
   Cr: 6 O at 1.88–1.94 Å
   Co: 6 O at 1.89–1.92 Å
   O: 1 Cr at 1.88–1.94 Å, 2 Co at 1.89–1.92 Å, 0 to 2 Li at 1.96–2.00 Å

* * *

## Crystal structure (±0.03 eV per atom)

### Li2Co3CrO8
Space group P4_332 (No. 212), 56 atoms in the conventional cell
Cell: a = 7.974 Å
Li ×8 at 0.7535 0.2465 0.7465; neighbours 4 O at 1.89 Å
Cr ×4 at 0.3750 0.1250 0.8750; neighbours 6 O at 1.91 Å
Co ×12 at 0.1250 0.3741 0.8759; neighbours 6 O at 1.88–1.90 Å
O ×24 at 0.3624 0.3642 0.8637; neighbours 2 Co at 1.90 Å, 1 Li at 1.90 Å, 1 Cr at 1.91 Å
O ×8 at 0.8595 0.8595 0.8595; neighbours 3 Co at 1.88 Å, 1 Li at 1.89 Å
Volume 126.8 Å³ per formula unit, formation energy -23.41 eV per formula unit

* * *

## Polymorphs of Co2Cr3O12 (±7 meV/atom)

a) P2_1/c, 211.6 Å³ per formula unit, energy above the lowest 0 meV/atom; a = 8.367 Å, b = 8.654 Å, c = 14.262 Å, β = 125.0 °
   Cr: 4 O at 1.64–1.68 Å
   Co: 6 O at 1.84–1.90 Å
   O: 1 Cr at 1.64–1.68 Å, 1 Co at 1.84–1.90 Å

b) Pbcn, 217.6 Å³ per formula unit, energy above the lowest 5 meV/atom; a = 11.703 Å, b = 8.620 Å, c = 8.627 Å
   Cr: 4 O at 1.64–1.66 Å
   Co: 6 O at 1.85 Å
   O: 1 Cr at 1.64–1.66 Å, 1 Co at 1.85 Å